Crystal structures (computed, from a machine-learned potential, ±0.05 eV per atom)

Ag6MgCr2Cl2O8
Space group P-4m2 (No. 115), 19 atoms in the conventional cell
Cell: a = 7.453 Å, c = 5.331 Å
Mg ×1; neighbours 4 O at 1.97 Å
Cr ×1; neighbours 4 O at 1.66 Å
Cr ×1; neighbours 4 O at 1.79 Å
Ag ×2; neighbours 4 O at 2.41–2.46 Å, 2 Cl at 2.54–2.79 Å
Ag ×4; neighbours 4 O at 2.40–2.61 Å, 2 Cl at 2.76 Å
Cl ×2; neighbours 6 Ag at 2.54–2.79 Å
O ×4; neighbours 1 Cr at 1.66 Å, 3 Ag at 2.40 Å
O ×4; neighbours 1 Cr at 1.79 Å, 1 Mg at 1.97 Å, 3 Ag at 2.46–2.61 Å
Volume 296.2 Å³ per formula unit, formation energy -20.49 eV per formula unit

LiF3
Space group P1 (No. 1), 4 atoms in the conventional cell
Cell: a = 3.082 Å, b = 3.084 Å, c = 6.668 Å, α = 95.76 °, β = 96.92 °, γ = 119.78 °
Li ×1; neighbours 3 F at 1.78 Å
F ×1
F ×1
F ×1; neighbours 3 Li at 1.78 Å
Volume 53.6 Å³ per formula unit, formation energy -6.20 eV per formula unit

CaZnSi3O8
Space group P-1 (No. 2), 26 atoms in the conventional cell
Cell: a = 7.195 Å, b = 7.269 Å, c = 7.945 Å, α = 115.86 °, β = 106.24 °, γ = 100.77 °
Ca ×2; neighbours 7 O at 2.32–2.92 Å
Zn ×2; neighbours 4 O at 1.91–2.01 Å
Si ×2; neighbours 4 O at 1.59–1.67 Å
Si ×2; neighbours 4 O at 1.59–1.64 Å
Si ×2; neighbours 4 O at 1.60–1.63 Å
O ×2; neighbours 1 Si at 1.59 Å, 1 Zn at 1.96 Å, 1 Ca at 2.32 Å
O ×2; neighbours 2 Si at 1.64–1.67 Å, 1 Ca at 2.43 Å
O ×2; neighbours 2 Si at 1.61 Å
O ×2; neighbours 2 Si at 1.63 Å, 1 Ca at 2.92 Å
O ×2; neighbours 1 Si at 1.61 Å, 1 Zn at 2.01 Å, 2 Ca at 2.39–2.45 Å
O ×2; neighbours 1 Si at 1.60 Å, 1 Zn at 1.91 Å, 1 Ca at 2.46 Å
O ×2; neighbours 2 Si at 1.60–1.62 Å
O ×2; neighbours 1 Si at 1.59 Å, 1 Zn at 1.95 Å, 1 Ca at 2.32 Å
Volume 167.6 Å³ per formula unit, formation energy -39.94 eV per formula unit

Ti3N4
Space group I4/mmm (No. 139), 14 atoms in the conventional cell
Cell: a = 4.132 Å, c = 8.338 Å
Ti ×4; neighbours 6 N at 2.07–2.08 Å
Ti ×2; neighbours 6 N at 2.00–2.07 Å
N ×4; neighbours 4 Ti at 2.07–2.08 Å
N ×4; neighbours 5 Ti at 2.00–2.07 Å
Volume 71.2 Å³ per formula unit, formation energy -9.17 eV per formula unit
Same arrangement of atoms: Lu3S4